Mixtures of solids and their lowest-energy products at 0 K (calculated, machine-learned potential)

PrI3 + SnI2: no products of lower energy found

PbS + Li2S: no products of lower energy found


PrI3 + DyI3: no products of lower energy found

Fe2O3 + Re: no products of lower energy found

HfS2 + Os: no products of lower energy found

Gd2S3 + Ag: no products of lower energy found


Median bond lengths in relaxed crystals

| bond | neighbours | average length, median (Å) | average length, middle 80% (Å) | crystals | example |
| --- | --- | --- | --- | --- | --- |
| Pr(III)–I | 6 | 3.06 | 3.06–3.07 | 13 | K2LiPrI6 |